Mixtures of solids and their lowest-energy products at 0 K (computed)

CaTe + 3 Ga2Te3 ⟶ CaGa6Te10   -1 ± 12 kcal/mol
OsSe2 + 2 Cd ⟶ Os + 2 CdSe   -49 ± 4 kcal/mol
Al2O3 + Mo: no products of lower energy found


TiF4 + PrF3: no products of lower energy found

HoF3 + XeF6: no products of lower energy found

3 Re2O7 + 14 Al ⟶ 6 Re + 7 Al2O3
Formation energies (kJ/mol): Re2O7 -1287; Al 0; Re 0; Al2O3 -1685.
ΔE = 6×(0) + 7×(-1685) − 3×(-1287) − 14×(0) = -7934 ± 80 kJ/mol

ZrTe2 + BeTe: no products of lower energy found

2 AlI3 + 3 Zn ⟶ 2 Al + 3 ZnI2
Formation energies (kJ/mol): AlI3 -302.86; Zn 0.00; Al 0.00; ZnI2 -217.14.
ΔE = 2×(0.00) + 3×(-217.14) − 2×(-302.86) − 3×(0.00) ≈ -46 ± 20 kJ/mol

3 MoCl4 + 4 Fe ⟶ Mo + 4 FeCl2 + 2 MoCl2
Formation energies (kJ/mol): MoCl4 -462.7; Fe 0.0; Mo 0.0; FeCl2 -345.4; MoCl2 -310.1.
ΔE = 1×(0.0) + 4×(-345.4) + 2×(-310.1) − 3×(-462.7) − 4×(0.0) ≈ -614 ± 40 kJ/mol

PmI3 + Cr: no products of lower energy found

Nd2S3 + Ir2S3: no products of lower energy found

SbBr3 + Al ⟶ Sb + AlBr3
Formation energies (kJ/mol): SbBr3 -251; Al 0; Sb 0; AlBr3 -497.
ΔE = 1×(0) + 1×(-497) − 1×(-251) − 1×(0) = -246 ± 10 kJ/mol

LiI + HgI2: no products of lower energy found


CCl4 + AlCl3: no products of lower energy found

3 SnS2 + 4 Er ⟶ 3 Sn + 2 Er2S3
Formation energies (kcal/mol): SnS2 -35.6; Er 0.0; Sn 0.0; Er2S3 -276.2.
ΔE = 3×(0.0) + 2×(-276.2) − 3×(-35.6) − 4×(0.0) ≈ -446 ± 10 kcal/mol

SrSe + Rh2Se3: no products of lower energy found